Relaxed crystal structures (calculated, ±5 kJ/mol per atom)

### ZrCoSi
Space group Pnma (No. 62), 12 atoms in the conventional cell
Cell: a = 6.432 Å, b = 3.839 Å, c = 7.147 Å
Zr ×4; neighbours 6 Si at 2.75–3.30 Å, 6 Co at 2.76–3.07 Å, 6 Zr at 3.32–3.84 Å
Co ×4; neighbours 4 Si at 2.34–2.48 Å, 6 Zr at 2.76–3.07 Å, 2 Co at 2.85 Å
Si ×4; neighbours 4 Co at 2.34–2.48 Å, 6 Zr at 2.75–3.30 Å
Volume 44.1 Å³ per formula unit, formation energy -259 kJ/mol

### ZrCoSi
Space group Amm2 (No. 38), 24 atoms in the conventional cell
Cell: a = 7.922 Å, b = 5.060 Å, c = 8.567 Å
Zr ×4; neighbours 7 Co at 2.81–3.02 Å, 5 Si at 2.88–2.92 Å, 4 Zr at 2.89–3.06 Å
Zr ×4; neighbours 5 Co at 2.75–2.94 Å, 7 Si at 2.84–2.99 Å, 4 Zr at 2.97–3.20 Å
Co ×4; neighbours 4 Si at 2.34–2.46 Å, 2 Co at 2.62 Å, 6 Zr at 2.81–3.02 Å
Co ×4; neighbours 2 Si at 2.45–2.53 Å, 4 Co at 2.50–2.62 Å, 6 Zr at 2.75–2.95 Å
Si ×2; neighbours 6 Co at 2.45–2.53 Å, 6 Zr at 2.84–2.92 Å
Si ×4; neighbours 2 Co at 2.34 Å, 4 Si at 2.45–2.59 Å, 6 Zr at 2.88–2.97 Å
Si ×2; neighbours 2 Co at 2.37 Å, 4 Si at 2.45–2.52 Å, 6 Zr at 2.89–2.99 Å
Volume 42.9 Å³ per formula unit, formation energy -178 kJ/mol

### Sm3Co
Space group Pnma (No. 62), 16 atoms in the conventional cell
Cell: a = 7.031 Å, b = 9.524 Å, c = 6.285 Å
Sm ×4; neighbours 3 Co at 2.69–3.87 Å, 12 Sm at 3.55–3.88 Å
Sm ×8; neighbours 3 Co at 2.79–3.35 Å, 11 Sm at 3.50–3.88 Å
Co ×4; neighbours 9 Sm at 2.69–3.87 Å
Volume 105.2 Å³ per formula unit, formation energy -41 kJ/mol

### Sm4Co
Space group I4_1/amd (No. 141), 20 atoms in the conventional cell
Cell: a = 8.421 Å, c = 8.046 Å
Sm ×16; neighbours 2 Co at 2.59–3.20 Å, 13 Sm at 3.43–4.71 Å
Co ×4; neighbours 8 Sm at 2.59–3.20 Å
Volume 142.6 Å³ per formula unit, formation energy -29 kJ/mol

---

Relaxed crystal structure

Sm5Co19
Space group R-3m (No. 166), 72 atoms in the conventional cell
Cell: a = 5.001 Å, c = 48.079 Å
Sm ×3 at 0.6667 0.3333 0.3333
Sm ×6 at 0.6667 0.3333 0.2537
Sm ×6 at 0.6667 0.3333 0.1804
Co ×3 at 0.3333 0.6667 0.1667
Co ×6 at 0.6667 0.3333 0.0820
Co ×6 at 0.6667 0.3333 0.0000
Co ×6 at 0.3333 0.6667 0.2514
Co ×18 at 0.6654 0.8327 0.2106
Co ×18 at 0.6665 0.8333 0.2925
Volume 347.1 Å³ per formula unit, formation energy -237 kJ/mol